# Relaxed crystal structures (calculated, machine-learned potential, ±0.03 eV per atom)

### Rb3GaO3
Space group C2/m (No. 12), 28 atoms in the conventional cell
Cell: a = 7.365 Å, b = 11.381 Å, c = 6.736 Å, β = 103.59 °
Rb ×4 at 0.1284 0.5000 0.3466
Rb ×4 at 0.0000 0.8076 0.5000
Rb ×4 at 0.0000 0.7368 0.0000
Ga ×4 at 0.6650 0.5000 0.1477
O ×4 at 0.5964 0.5000 0.8538
O ×8 at 0.7849 0.3673 0.2653
Volume 137.2 Å³ per formula unit, formation energy -12.79 eV per formula unit

### RbGaSe2O8
Space group P321 (No. 150), 12 atoms in the conventional cell
Cell: a = 4.976 Å, c = 8.508 Å
Rb ×1 at 0.0000 0.0000 0.0000
Ga ×1 at 0.0000 0.0000 0.5000
Se ×2 at 0.3333 0.6667 0.7116
O ×6 at 0.0585 0.3280 0.6494
O ×2 at 0.3333 0.6667 0.9004
Volume 182.4 Å³ per formula unit, formation energy -15.65 eV per formula unit


### Rb6Ga10Se20O61
Space group P1 (No. 1), 97 atoms in the conventional cell
Cell: a = 10.657 Å, b = 12.430 Å, c = 12.695 Å, α = 85.95 °, β = 84.05 °, γ = 73.29 °
Rb: neighbours 8 to 12 O at 2.72–3.72 Å
Ga: neighbours 4 to 6 O at 1.84–2.04 Å
Se: neighbours 3 O at 1.63–2.03 Å
O: neighbours 0 to 1 Se at 1.63–2.03 Å, 0 to 1 Ga at 1.84–2.04 Å, 0 to 2 Rb at 2.72–3.72 Å, 0 to 1 O at 1.29 Å
Volume 1600.5 Å³ per formula unit, formation energy -130.28 eV per formula unit

### Rb3Ga2Se4O14
Space group Cmce (No. 64), 92 atoms in the conventional cell
Cell: a = 7.081 Å, b = 17.342 Å, c = 13.392 Å
Rb ×8 at 0.5000 0.1954 0.5319; neighbours 11 O at 2.80–3.73 Å
Rb ×4 at 0.5000 0.5000 0.5000; neighbours 12 O at 2.69–3.75 Å
Ga ×8 at 0.7500 0.3391 0.7500; neighbours 6 O at 1.95–2.00 Å
Se ×8 at 0.0000 0.1966 0.6812; neighbours 3 O at 1.63–1.72 Å
Se ×8 at 0.0000 0.4790 0.6676; neighbours 3 O at 1.68 Å
O ×16 at 0.8161 0.2582 0.6546; neighbours 1 Se at 1.72 Å, 1 Ga at 1.95 Å, 2 Rb at 2.93–2.98 Å
O ×8 at 0.5000 0.3382 0.6854; neighbours 2 Ga at 1.97 Å, 2 Rb at 3.22–3.75 Å
O ×16 at 0.8122 0.4201 0.6492; neighbours 1 Se at 1.70 Å, 1 Ga at 2.00 Å, 2 Rb at 3.29–3.42 Å
O ×8 at 0.5000 0.0359 0.5660; neighbours 1 Se at 1.68 Å, 3 Rb at 2.80–3.70 Å
O ×8 at 0.0000 0.1412 0.5825; neighbours 1 Se at 1.63 Å, 4 Rb at 2.69–3.73 Å
Volume 411.1 Å³ per formula unit, formation energy -29.47 eV per formula unit

### Rb2YGaSi4O12
Space group C2/c (No. 15), 160 atoms in the conventional cell
Cell: a = 26.752 Å, b = 7.229 Å, c = 14.810 Å, β = 123.15 °
Rb ×8 at 0.5354 0.7672 0.4529; neighbours 10 O at 2.82–3.61 Å
Rb ×8 at 0.3090 0.0068 0.0341; neighbours 10 O at 2.92–3.53 Å
Y ×8 at 0.2690 0.2177 0.2493; neighbours 7 O at 2.22–2.67 Å
Ga ×8 at 0.5696 0.2011 0.2251; neighbours 4 O at 1.80–1.83 Å
Si ×8 at 0.6635 0.4755 0.7977; neighbours 4 O at 1.60–1.63 Å
Si ×8 at 0.8315 0.0309 0.9899; neighbours 4 O at 1.59–1.66 Å
Si ×8 at 0.6198 0.1413 0.6609; neighbours 4 O at 1.60–1.64 Å
Si ×8 at 0.5622 0.7262 0.9220; neighbours 4 O at 1.61 Å
O ×8 at 0.5056 0.6700 0.6198; neighbours 1 Si at 1.62 Å, 1 Ga at 1.82 Å, 2 Rb at 3.06–3.33 Å
O ×8 at 0.7768 0.9808 0.7029; neighbours 1 Si at 1.60 Å, 2 Y at 2.24–2.33 Å, 1 Rb at 2.97 Å
O ×8 at 0.4065 0.8428 0.4672; neighbours 2 Si at 1.61 Å, 3 Rb at 3.12–3.61 Å
O ×8 at 0.6422 0.6903 0.7745; neighbours 1 Si at 1.63 Å, 1 Ga at 1.83 Å, 1 Y at 2.67 Å, 1 Rb at 3.24 Å
O ×8 at 0.2124 0.1369 0.0759; neighbours 1 Si at 1.60 Å, 1 Y at 2.23 Å, 2 Rb at 2.93–3.11 Å
O ×8 at 0.5664 0.1386 0.3401; neighbours 1 Si at 1.61 Å, 1 Ga at 1.81 Å, 2 Rb at 2.95–3.49 Å
O ×8 at 0.4280 0.0091 0.8376; neighbours 1 Si at 1.61 Å, 1 Ga at 1.80 Å, 2 Rb at 2.90–3.21 Å
O ×8 at 0.3212 0.5982 0.0860; neighbours 2 Si at 1.63–1.66 Å, 2 Rb at 3.01 Å
O ×8 at 0.3872 0.6558 0.2974; neighbours 2 Si at 1.62–1.64 Å, 1 Rb at 3.42 Å
O ×8 at 0.4022 0.5347 0.5598; neighbours 2 Si at 1.62–1.65 Å, 1 Rb at 2.82 Å
O ×8 at 0.3272 0.2913 0.4223; neighbours 1 Si at 1.59 Å, 1 Y at 2.22 Å, 2 Rb at 2.92–3.11 Å
O ×8 at 0.3120 0.9238 0.2718; neighbours 1 Si at 1.60 Å, 2 Y at 2.35–2.50 Å, 1 Rb at 3.53 Å
Volume 299.8 Å³ per formula unit, formation energy -62.11 eV per formula unit

### Sr2GaReO6
Space group Fm-3m (No. 225), 40 atoms in the conventional cell
Cell: a = 7.804 Å
Sr ×8 at 0.2500 0.7500 0.7500; neighbours 12 O at 2.76 Å
Ga ×4 at 0.5000 0.0000 0.0000; neighbours 6 O at 1.95 Å
Re ×4 at 0.5000 0.5000 0.0000; neighbours 6 O at 1.95 Å
O ×24 at 0.2498 0.0000 0.0000; neighbours 1 Re at 1.95 Å, 1 Ga at 1.95 Å, 4 Sr at 2.76 Å
Volume 118.8 Å³ per formula unit, formation energy -25.05 eV per formula unit
Same arrangement of atoms: LiTl2InF6, Cs2NaLaBr6, K2HgScBr6, Sr2YNbO6